## Crystal structure (computed, from a machine-learned potential, ±5 kJ/mol per atom)

Li7VAs4
Space group C2/c (No. 15), 48 atoms in the conventional cell
Cell: a = 13.254 Å, b = 6.006 Å, c = 11.896 Å, β = 116.69 °
Li ×8 at 0.2498 0.7721 0.3761; neighbours 4 As at 2.62–2.70 Å, 6 Li at 2.96–3.01 Å
Li ×4 at 0.0000 0.7609 0.2500; neighbours 4 As at 2.56 Å, 4 Li at 2.89–2.96 Å, 2 V at 3.00 Å
Li ×8 at 0.2594 0.2713 0.3785; neighbours 4 As at 2.53–2.68 Å, 5 Li at 2.84–3.02 Å, 1 V at 3.07 Å
Li ×8 at 0.9989 0.2499 0.9920; neighbours 4 As at 2.55–2.68 Å, 5 Li at 2.84–3.01 Å, 1 V at 3.06 Å
V ×4 at 0.0000 0.2605 0.2500; neighbours 4 As at 2.37 Å, 6 Li at 3.00–3.07 Å
As ×8 at 0.1173 0.4844 0.4243; neighbours 1 V at 2.37 Å, 7 Li at 2.53–2.70 Å
As ×8 at 0.1180 0.0367 0.1937; neighbours 1 V at 2.38 Å, 7 Li at 2.55–2.68 Å
Volume 211.5 Å³ per formula unit, formation energy -839 kJ/mol